Relaxed crystal structure (calculated, ±0.7 kcal/mol per atom)

### CsMo3Se3
Space group P6_3/m (No. 176), 14 atoms in the conventional cell
Cell: a = 9.487 Å, c = 4.476 Å
Cs ×2 at 0.6667 0.3333 0.7500; neighbours 9 Se at 3.61–3.67 Å
Mo ×6 at 0.1721 0.0247 0.7500; neighbours 4 Se at 2.61–2.69 Å, 6 Mo at 2.65–2.71 Å
Se ×6 at 0.2900 0.3404 0.7500; neighbours 4 Mo at 2.61–2.69 Å, 3 Cs at 3.61–3.67 Å
Volume 174.4 Å³ per formula unit, formation energy -134 kcal/mol